# Relaxed crystal structures (computed, ±0.03 eV per atom)

### Sb2F13
Space group P-1 (No. 2), 15 atoms in the conventional cell
Cell: a = 5.480 Å, b = 6.364 Å, c = 7.559 Å, α = 67.83 °, β = 75.99 °, γ = 72.86 °
Sb ×2 at 0.1949 0.3444 0.3655
F ×2 at 0.1544 0.6144 0.4627
F ×1 at 0.0000 0.0000 0.0000
F ×2 at 0.8583 0.9008 0.6803
F ×2 at 0.0211 0.5644 0.1705
F ×2 at 0.4848 0.6156 0.7686
F ×2 at 0.5293 0.8782 0.0449
F ×2 at 0.3218 0.1615 0.5931
Volume 230.8 Å³ per formula unit, formation energy -26.99 eV per formula unit

### SbF5
Space group C2/c (No. 15), 24 atoms in the conventional cell
Cell: a = 5.206 Å, b = 9.428 Å, c = 7.291 Å, β = 107.10 °
Sb ×4 at 0.2500 0.2500 0.0000
F ×8 at 0.5294 0.3471 0.9507
F ×8 at 0.3244 0.0944 0.8721
F ×4 at 0.5000 0.1802 0.2500
Volume 85.5 Å³ per formula unit, formation energy -13.92 eV per formula unit

### Sb7F29
Space group P2_1/c (No. 14), 144 atoms in the conventional cell
Cell: a = 8.487 Å, b = 13.410 Å, c = 19.183 Å, β = 100.62 °
Sb ×4 at 0.5110 0.2463 0.6250
Sb ×4 at 0.9431 0.2416 0.7532
Sb ×4 at 0.6168 0.9399 0.6411
Sb ×4 at 0.6277 0.5223 0.6279
Sb ×4 at 0.1640 0.4671 0.6173
Sb ×4 at 0.1547 0.0264 0.6154
Sb ×4 at 0.9368 0.2505 0.4967
F ×4 at 0.5143 0.2243 0.7204
F ×4 at 0.7871 0.2456 0.6650
F ×4 at 0.6040 0.0814 0.6226
F ×4 at 0.5968 0.3972 0.6743
F ×4 at 0.3018 0.3451 0.6260
F ×4 at 0.2982 0.1446 0.6208
F ×4 at 0.3845 0.9535 0.6400
F ×4 at 0.3945 0.5370 0.6222
F ×4 at 0.9778 0.3454 0.5725
F ×4 at 0.9754 0.1473 0.5675
F ×4 at 0.8325 0.3476 0.7847
F ×4 at 0.0685 0.3344 0.7141
F ×4 at 0.0441 0.1394 0.7105
F ×4 at 0.8132 0.1456 0.7848
F ×4 at 0.0909 0.2324 0.8370
F ×4 at 0.8361 0.9464 0.6414
F ×4 at 0.6455 0.9719 0.7375
F ×4 at 0.6008 0.8070 0.6622
F ×4 at 0.5628 0.9173 0.5446
F ×4 at 0.8482 0.5005 0.6389
F ×4 at 0.6518 0.5791 0.7170
F ×4 at 0.6240 0.6380 0.5766
F ×4 at 0.5851 0.4398 0.5485
F ×4 at 0.1691 0.4650 0.5196
F ×4 at 0.1736 0.0195 0.5193
F ×4 at 0.8954 0.1539 0.4251
F ×4 at 0.7244 0.2481 0.5079
F ×4 at 0.1532 0.2490 0.4944
F ×4 at 0.8950 0.3542 0.4304
Volume 536.4 Å³ per formula unit, formation energy -86.24 eV per formula unit

### SbSe5F6
Space group P2_1/c (No. 14), 192 atoms in the conventional cell
Cell: a = 19.573 Å, b = 16.067 Å, c = 13.126 Å, β = 108.53 °
Sb ×4 at 0.3651 0.5826 0.9946
Sb ×4 at 0.6464 0.0944 0.0434
Sb ×4 at 0.8579 0.5819 0.0917
Sb ×4 at 0.8631 0.9063 0.1621
Se ×4 at 0.0177 0.2546 0.0302
Se ×4 at 0.9735 0.1217 0.0690
Se ×4 at 0.9114 0.0727 0.9018
Se ×4 at 0.7918 0.1082 0.8859
Se ×4 at 0.7617 0.2120 0.7614
Se ×4 at 0.7855 0.3422 0.8594
Se ×4 at 0.8367 0.2911 0.0414
Se ×4 at 0.9468 0.3514 0.0942
Se ×4 at 0.9534 0.2646 0.8396
Se ×4 at 0.8946 0.3863 0.8295
Se ×4 at 0.5247 0.2446 0.2258
Se ×4 at 0.4697 0.1165 0.1386
Se ×4 at 0.4007 0.0733 0.2389
Se ×4 at 0.2852 0.1245 0.1463
Se ×4 at 0.2674 0.2253 0.2571
Se ×4 at 0.3013 0.3559 0.1911
Se ×4 at 0.4148 0.3885 0.3224
Se ×4 at 0.4652 0.2602 0.3597
Se ×4 at 0.4592 0.3484 0.0991
Se ×4 at 0.3450 0.3006 0.0515
F ×4 at 0.3404 0.5231 0.1005
F ×4 at 0.4564 0.6062 0.0946
F ×4 at 0.3313 0.6820 0.0381
F ×4 at 0.4012 0.4830 0.9559
F ×4 at 0.2748 0.5680 0.8917
F ×4 at 0.3951 0.6377 0.8892
F ×4 at 0.6411 0.1424 0.9108
F ×4 at 0.5552 0.0452 0.9793
F ×4 at 0.7362 0.1460 0.1089
F ×4 at 0.6521 0.0462 0.1765
F ×4 at 0.6899 0.9995 0.0086
F ×4 at 0.5994 0.1864 0.0803
F ×4 at 0.8268 0.6742 0.9993
F ×4 at 0.8125 0.5107 0.9765
F ×4 at 0.8871 0.4882 0.1813
F ×4 at 0.9059 0.6517 0.2072
F ×4 at 0.7740 0.5925 0.1305
F ×4 at 0.9424 0.5757 0.0525
F ×4 at 0.7825 0.8367 0.1084
F ×4 at 0.9444 0.9755 0.2169
F ×4 at 0.9174 0.8400 0.0976
F ×4 at 0.8953 0.8412 0.2873
F ×4 at 0.8105 0.9721 0.2294
F ×4 at 0.8338 0.9717 0.0380
Volume 244.6 Å³ per formula unit, formation energy -17.14 eV per formula unit

### SbTe2SeF6
Space group P2_12_12_1 (No. 19), 80 atoms in the conventional cell
Cell: a = 8.656 Å, b = 12.021 Å, c = 15.685 Å
Sb ×4 at 0.0610 0.7169 0.2251
Sb ×4 at 0.5060 0.5399 0.0483
Te ×4 at 0.0506 0.1148 0.5488
Te ×4 at 0.6369 0.5055 0.3041
Te ×4 at 0.6573 0.9306 0.1731
Te ×4 at 0.6188 0.1832 0.0506
Se ×4 at 0.6214 0.7028 0.3624
Se ×4 at 0.0155 0.9439 0.4508
F ×4 at 0.4286 0.5982 0.1507
F ×4 at 0.8624 0.5507 0.6146
F ×4 at 0.0919 0.7142 0.1064
F ×4 at 0.6399 0.9238 0.4491
F ×4 at 0.2617 0.7743 0.2408
F ×4 at 0.9836 0.8625 0.2151
F ×4 at 0.1339 0.5707 0.2328
F ×4 at 0.0304 0.7228 0.3435
F ×4 at 0.8679 0.8711 0.0140
F ×4 at 0.6565 0.6534 0.0476
F ×4 at 0.0923 0.0164 0.0523
F ×4 at 0.8587 0.6607 0.2109
Volume 204.0 Å³ per formula unit, formation energy -17.37 eV per formula unit

### SbTeSe2F6
Space group P2_1 (No. 4), 80 atoms in the conventional cell
Cell: a = 9.505 Å, b = 14.075 Å, c = 13.013 Å, β = 90.13 °
Sb ×2 at 0.4191 0.1824 0.5984
Sb ×2 at 0.6558 0.8754 0.6922
Sb ×2 at 0.1558 0.1262 0.8088
Sb ×2 at 0.9211 0.8168 0.9019
Te ×2 at 0.2965 0.9607 0.8674
Te ×2 at 0.2041 0.5408 0.3661
Te ×2 at 0.5058 0.1621 0.0789
Te ×2 at 0.0068 0.8375 0.4220
Se ×2 at 0.0492 0.3826 0.7606
Se ×2 at 0.0368 0.0685 0.0300
Se ×2 at 0.3152 0.9889 0.2097
Se ×2 at 0.0137 0.6206 0.6638
Se ×2 at 0.4515 0.1189 0.2619
Se ×2 at 0.4634 0.4299 0.5285
Se ×2 at 0.1850 0.5124 0.7074
Se ×2 at 0.4862 0.8805 0.1660
F ×2 at 0.2007 0.8224 0.4162
F ×2 at 0.5546 0.4843 0.2343
F ×2 at 0.2932 0.2892 0.6172
F ×2 at 0.0539 0.7044 0.7636
F ×2 at 0.3004 0.6785 0.9161
F ×2 at 0.5273 0.2786 0.5153
F ×2 at 0.4138 0.5546 0.5140
F ×2 at 0.8284 0.8035 0.6720
F ×2 at 0.5586 0.0293 0.0535
F ×2 at 0.6708 0.6973 0.1729
F ×2 at 0.1129 0.5471 0.0413
F ×2 at 0.9118 0.4439 0.9842
F ×2 at 0.9454 0.0174 0.7357
F ×2 at 0.9708 0.2194 0.0164
F ×2 at 0.4872 0.7928 0.8654
F ×2 at 0.2705 0.3942 0.1653
F ×2 at 0.6134 0.4503 0.4572
F ×2 at 0.0139 0.7082 0.3644
F ×2 at 0.2055 0.2105 0.1186
F ×2 at 0.2271 0.1061 0.6662
F ×2 at 0.3219 0.1556 0.4740
F ×2 at 0.0589 0.9700 0.4488
F ×2 at 0.8241 0.8418 0.0265
F ×2 at 0.5537 0.2970 0.7345
Volume 217.6 Å³ per formula unit, formation energy -14.74 eV per formula unit

### SrSbF5
Space group Pbcm (No. 57), 28 atoms in the conventional cell
Cell: a = 4.361 Å, b = 8.720 Å, c = 11.147 Å
Sr ×4 at 0.5126 0.7500 0.0000
Sb ×4 at 0.8910 0.5539 0.2500
F ×8 at 0.5865 0.4884 0.3861
F ×4 at 0.5769 0.7149 0.2500
F ×8 at 0.9751 0.2030 0.1122
Volume 106.0 Å³ per formula unit, formation energy -22.59 eV per formula unit

### SbTe2F6
Space group P-1 (No. 2), 18 atoms in the conventional cell
Cell: a = 5.470 Å, b = 8.065 Å, c = 8.417 Å, α = 72.24 °, β = 76.90 °, γ = 78.03 °
Sb ×2 at 0.6134 0.1757 0.6596
Te ×2 at 0.9425 0.2657 0.0591
Te ×2 at 0.8440 0.5528 0.8049
F ×2 at 0.9041 0.2865 0.5688
F ×2 at 0.8115 0.9539 0.6615
F ×2 at 0.5753 0.6056 0.3232
F ×2 at 0.5518 0.2077 0.4420
F ×2 at 0.6765 0.9324 0.2397
F ×2 at 0.6842 0.1438 0.8790
Volume 170.3 Å³ per formula unit, formation energy -17.32 eV per formula unit